# Relaxed crystal structure (calculated, ±0.03 eV per atom)

### Bi4V2O11
Space group Pma2 (No. 28), 34 atoms in the conventional cell
Cell: a = 15.296 Å, b = 5.506 Å, c = 5.527 Å
V ×2; neighbours 5 O at 1.65–2.43 Å
V ×2; neighbours 5 O at 1.64–2.43 Å
Bi ×4; neighbours 8 O at 2.21–2.88 Å
Bi ×4; neighbours 6 O at 2.17–2.88 Å
O ×2; neighbours 4 Bi at 2.21–2.31 Å
O ×2; neighbours 4 Bi at 2.25–2.39 Å
O ×4; neighbours 1 V at 1.73 Å, 2 Bi at 2.34–2.88 Å
O ×2; neighbours 4 Bi at 2.24–2.41 Å
O ×2; neighbours 4 Bi at 2.17–2.60 Å
O ×2; neighbours 2 V at 1.64–2.43 Å, 2 Bi at 2.88 Å
O ×2; neighbours 2 V at 1.83 Å
O ×4; neighbours 1 V at 1.73 Å, 2 Bi at 2.32–2.85 Å
O ×2; neighbours 2 V at 1.65–2.43 Å, 2 Bi at 2.86 Å
Volume 232.8 Å³ per formula unit, formation energy -29.22 eV per formula unit